## Crystal structures of Mg2Sn3O8 (computed, machine-learned potential, ±7 meV/atom)

1) P6_3mc, 154.7 Å³ per formula unit, energy above the lowest 0 meV/atom; a = 6.207 Å, c = 9.273 Å
   Mg (0.333, 0.667, 0.531): 6 O at 2.05–2.17 Å
   Mg (0.333, 0.667, 0.904): 4 O at 2.01–2.05 Å
   Sn (0.836, 0.164, 0.745): 6 O at 2.03–2.13 Å
   O (0.169, 0.337, 0.642): 2 Sn at 2.03 Å, 1 Mg at 2.05 Å
   O (0.482, 0.963, 0.371): 2 Mg at 2.01–2.17 Å, 2 Sn at 2.08 Å
   O (0.000, 0.000, 0.859): 3 Sn at 2.06 Å
   O (0.667, 0.333, 0.625): 1 Mg at 2.05 Å, 3 Sn at 2.13 Å

2) C2/m, 158.8 Å³ per formula unit, energy above the lowest 24 meV/atom; a = 9.963 Å, b = 6.095 Å, c = 5.319 Å, β = 100.5 °
   Mg (0.795, 0.500, 0.422): 5 O at 1.98–2.18 Å
   Sn (0.000, 0.000, 0.500): 6 O at 2.03–2.07 Å
   Sn (0.000, 0.742, 0.000): 6 O at 2.01–2.10 Å
   O (0.106, 0.500, 0.869): 1 Mg at 1.98 Å, 2 Sn at 2.01 Å
   O (0.605, 0.500, 0.865): 3 Sn at 2.03–2.08 Å
   O (0.876, 0.227, 0.637): 2 Sn at 2.07–2.10 Å, 2 Mg at 2.10–2.18 Å

## Crystal structures of Mg2SnO4 (±5 kJ/mol)

a) Fd-3m, 77.6 Å³ per formula unit, energy above the lowest 16.9 kJ/mol; a = 8.530 Å; origin choice 2
   Mg (0.250, 0.250, 0.500): 6 O at 2.07 Å
   Sn (0.125, 0.125, 0.125): 4 O at 1.95 Å
   O (0.993, 0.257, 0.993): 1 Sn at 1.95 Å, 3 Mg at 2.07 Å
b) Imma, 79.6 Å³ per formula unit, energy above the lowest 0.0 kJ/mol; a = 6.017 Å, b = 6.183 Å, c = 8.559 Å
   Mg (0.500, 0.250, 0.863): 4 O at 1.98–2.01 Å
   Mg (0.250, 0.250, 0.250): 6 O at 2.08–2.11 Å
   Sn (0.500, 0.500, 0.500): 6 O at 2.02–2.09 Å
   O (0.267, 0.250, 0.496): 2 Mg at 2.01–2.11 Å, 2 Sn at 2.09 Å
   O (0.500, 0.482, 0.265): 3 Mg at 1.98–2.08 Å, 1 Sn at 2.02 Å
c) Pbam, 76.4 Å³ per formula unit, energy above the lowest 22.2 kJ/mol; a = 5.124 Å, b = 9.766 Å, c = 3.053 Å
   Mg (0.520, 0.288, 0.000): 6 O at 2.00–2.24 Å
   Sn (0.500, 0.000, 0.500): 6 O at 2.05 Å
   O (0.718, 0.824, 0.500): 1 Sn at 2.05 Å, 4 Mg at 2.06–2.24 Å
   O (0.710, 0.088, 0.000): 2 Mg at 2.00–2.19 Å, 2 Sn at 2.05 Å

## Crystal structures of Mg2SnWO6 (±7 meV/atom)

a) P2_1, 131.4 Å³ per formula unit, relative energy 0 meV/atom
   Mg: 5 O at 1.95–2.32 Å
   Sn: 4 O at 2.14–2.65 Å
   W: 6 O at 1.77–2.23 Å
   O: 1 to 2 Mg at 1.95–2.32 Å, 1 W at 1.77–2.23 Å, 0 to 2 Sn at 2.14–2.65 Å

b) P1, 135.8 Å³ per formula unit, relative energy 45 meV/atom
   Mg: 5 O at 1.99–2.13 Å
   Sn: 4 O at 2.04–2.74 Å
   W: 6 O at 1.82–2.02 Å
   O: 1 W at 1.82–2.02 Å, 1 to 2 Mg at 1.99–2.13 Å, 0 to 1 Sn at 2.04–2.74 Å